Relaxed crystal structures (computed, machine-learned potential, ±0.05 eV/atom)

CeB2C2
Space group P4_2/mmc (No. 131), 10 atoms in the conventional cell
Cell: a = 3.811 Å, c = 7.667 Å
Ce ×2 at 0.5000 0.5000 0.7500
B ×4 at 0.7162 0.0000 0.0000
C ×4 at 0.0000 0.6866 0.0000
Volume 55.7 Å³ per formula unit, formation energy -0.395 eV/atom
Same arrangement of atoms: PrB2C2, EuB2C2, YB2C2, GdB2C2

CeBC
Space group P2_12_12_1 (No. 19), 60 atoms in the conventional cell
Cell: a = 8.401 Å, b = 8.433 Å, c = 12.195 Å
Ce ×4 at 0.4488 0.0967 0.8603
Ce ×4 at 0.9426 0.8017 0.6341
Ce ×4 at 0.3441 0.5939 0.0963
Ce ×4 at 0.6573 0.4914 0.9169
Ce ×4 at 0.2554 0.2922 0.3310
B ×4 at 0.0601 0.7032 0.1795
B ×4 at 0.3953 0.9762 0.2601
B ×4 at 0.9760 0.6053 0.9602
B ×4 at 0.8779 0.1020 0.2141
B ×4 at 0.8083 0.1939 0.9917
C ×4 at 0.0568 0.1122 0.6601
C ×4 at 0.1491 0.6034 0.4075
C ×4 at 0.9719 0.1954 0.4406
C ×4 at 0.8535 0.5034 0.6241
C ×4 at 0.2499 0.6989 0.6219
Volume 43.2 Å³ per formula unit, formation energy -0.487 eV/atom

CeCo2B2C
Space group I4/mmm (No. 139), 12 atoms in the conventional cell
Cell: a = 3.599 Å, c = 10.130 Å
Ce ×2 at 0.5000 0.5000 0.0000
Co ×4 at 0.5000 0.0000 0.7500
B ×4 at 0.5000 0.5000 0.6492
C ×2 at 0.5000 0.5000 0.5000
Volume 65.6 Å³ per formula unit, formation energy -0.463 eV/atom

Ce33Fe13B18C34
Space group Im-3m (No. 229), 196 atoms in the conventional cell
Cell: a = 14.199 Å
Ce ×48 at 0.8075 0.6275 0.3725
Ce ×12 at 0.5000 0.0000 0.7500
Ce ×6 at 0.5000 0.5000 0.0000
Fe ×24 at 0.1270 0.0000 0.8730
Fe ×2 at 0.5000 0.5000 0.5000
B ×24 at 0.2975 0.2975 0.0000
B ×12 at 0.5000 0.5000 0.2810
C ×24 at 0.2243 0.2243 0.0000
C ×24 at 0.8720 0.8720 0.5000
C ×12 at 0.0000 0.0000 0.6729
C ×8 at 0.2500 0.2500 0.7500
Volume 1431.4 Å³ per formula unit, formation energy -0.387 eV/atom

CeIr2B2C
Space group I4/mmm (No. 139), 12 atoms in the conventional cell
Cell: a = 3.824 Å, c = 10.329 Å
Ce ×2 at 0.5000 0.5000 0.0000
B ×4 at 0.0000 0.0000 0.1463
Ir ×4 at 0.5000 0.0000 0.2500
C ×2 at 0.5000 0.5000 0.5000
Volume 75.5 Å³ per formula unit, formation energy -0.618 eV/atom
Same arrangement of atoms: ThNi2B2C, CePd2B2C, YPd2B2C, LaPd2B2C

CoH21B10C12Cl2
Space group P2_1/c (No. 14), 184 atoms in the conventional cell
Cell: a = 11.286 Å, b = 8.640 Å, c = 18.864 Å, β = 106.91 °
Co ×4 at 0.3155 0.2642 0.8269
B ×4 at 0.3611 0.4945 0.8797
B ×4 at 0.3595 0.4022 0.7405
B ×4 at 0.3332 0.6073 0.7832
B ×4 at 0.2048 0.4254 0.8678
B ×4 at 0.2031 0.3257 0.7188
B ×4 at 0.2277 0.5170 0.6953
B ×4 at 0.2290 0.6183 0.8469
B ×4 at 0.1699 0.6399 0.7510
B ×4 at 0.0909 0.5271 0.8019
B ×4 at 0.0901 0.4675 0.7129
H ×4 at 0.5237 0.4499 0.8382
H ×4 at 0.4235 0.5208 0.9408
H ×4 at 0.4210 0.3633 0.7021
H ×4 at 0.3956 0.7152 0.7781
H ×4 at 0.1831 0.3843 0.9227
H ×4 at 0.1784 0.2218 0.6758
H ×4 at 0.2286 0.5557 0.6350
H ×4 at 0.2317 0.7230 0.8882
H ×4 at 0.0662 0.2546 0.7868
H ×4 at 0.1365 0.7652 0.7274
H ×4 at 0.9942 0.5514 0.8127
H ×4 at 0.9936 0.4537 0.6668
H ×4 at 0.5549 0.1591 0.8447
H ×4 at 0.3663 0.0296 0.7397
H ×4 at 0.1765 0.9910 0.7959
H ×4 at 0.1520 0.0347 0.9470
H ×4 at 0.2636 0.1400 0.0699
H ×4 at 0.4760 0.2407 0.0964
H ×4 at 0.5862 0.2419 0.0009
H ×4 at 0.9099 0.2427 0.8963
H ×4 at 0.9723 0.4310 0.9274
C ×4 at 0.4234 0.4485 0.8210
C ×4 at 0.1334 0.3435 0.7861
C ×4 at 0.4303 0.1380 0.9179
C ×4 at 0.4669 0.1241 0.8512
C ×4 at 0.3678 0.0547 0.7959
C ×4 at 0.2668 0.0346 0.8256
C ×4 at 0.3061 0.0801 0.9022
C ×4 at 0.2450 0.0800 0.9581
C ×4 at 0.3079 0.1381 0.0262
C ×4 at 0.4306 0.1971 0.0414
C ×4 at 0.4925 0.1984 0.9889
C ×4 at 0.9163 0.3349 0.9360
Cl ×4 at 0.9836 0.2596 0.0259
Cl ×4 at 0.7643 0.4053 0.9251
Volume 440.0 Å³ per formula unit, formation energy -0.077 eV/atom